Relaxed crystal structures (computed, ±0.05 eV/atom)

Cr13Si2Sb2O28
Space group P-1 (No. 2), 45 atoms in the conventional cell
Cell: a = 5.446 Å, b = 8.568 Å, c = 11.121 Å, α = 87.26 °, β = 77.48 °, γ = 78.50 °
Cr ×2; neighbours 5 O at 1.57–2.35 Å
Cr ×2; neighbours 5 O at 1.89–2.12 Å
Cr ×2; neighbours 5 O at 1.57–2.41 Å
Cr ×2; neighbours 6 O at 1.99–2.14 Å
Cr ×2; neighbours 5 O at 1.97–2.18 Å
Cr ×1; neighbours 6 O at 2.12–2.41 Å
Cr ×2; neighbours 6 O at 1.98–2.08 Å
Si ×2; neighbours 4 O at 1.59–1.66 Å
Sb ×2; neighbours 6 O at 1.94–2.11 Å
O ×2; neighbours 3 Cr at 1.89 Å
O ×2; neighbours 1 Cr at 1.57 Å
O ×2; neighbours 1 Si at 1.59 Å, 2 Cr at 1.97–2.11 Å
O ×2; neighbours 1 Si at 1.65 Å, 3 Cr at 2.00–2.41 Å
O ×2; neighbours 1 Sb at 1.94 Å, 2 Cr at 1.99 Å
O ×2; neighbours 1 Sb at 2.02 Å, 3 Cr at 2.03–2.12 Å
O ×2; neighbours 1 Si at 1.62 Å, 3 Cr at 2.00–2.35 Å
O ×2; neighbours 3 Cr at 1.86–1.97 Å
O ×2; neighbours 1 Sb at 1.95 Å, 2 Cr at 2.00 Å
O ×2; neighbours 3 Cr at 2.00–2.14 Å, 1 Sb at 2.05 Å
O ×2; neighbours 1 Si at 1.66 Å, 3 Cr at 2.06–2.18 Å
O ×2; neighbours 3 Cr at 1.98–2.16 Å, 1 Sb at 2.11 Å
O ×2; neighbours 3 Cr at 2.01–2.41 Å, 1 Sb at 2.05 Å
O ×2; neighbours 1 Cr at 1.57 Å
Volume 496.4 Å³ per formula unit, formation energy -1.955 eV/atom

LiBC4O8
Space group Pnma (No. 62), 56 atoms in the conventional cell
Cell: a = 6.349 Å, b = 7.418 Å, c = 13.067 Å
Li ×4; neighbours 5 O at 1.92–2.22 Å
B ×4; neighbours 4 O at 1.45–1.49 Å
C ×4; neighbours 2 O at 1.21–1.30 Å, 1 C at 1.52 Å
C ×8; neighbours 2 O at 1.20–1.32 Å, 1 C at 1.54 Å
C ×4; neighbours 2 O at 1.21–1.30 Å, 1 C at 1.52 Å
O ×4; neighbours 1 C at 1.30 Å, 1 B at 1.49 Å
O ×8; neighbours 1 C at 1.32 Å, 1 B at 1.45 Å
O ×4; neighbours 1 C at 1.21 Å, 1 Li at 2.04 Å
O ×8; neighbours 1 C at 1.20 Å, 1 Li at 2.22 Å
O ×4; neighbours 1 C at 1.21 Å, 2 Li at 1.92–2.14 Å
O ×4; neighbours 1 C at 1.30 Å, 1 B at 1.48 Å
Volume 153.8 Å³ per formula unit, formation energy -1.602 eV/atom

NaEuSnSbO6
Space group Pnnn (No. 48), 40 atoms in the conventional cell
Cell: a = 7.832 Å, b = 7.896 Å, c = 7.917 Å
Na ×2; neighbours 8 O at 2.41–2.98 Å
Na ×2; neighbours 8 O at 2.39–2.94 Å
Eu ×2; neighbours 12 O at 2.51–3.21 Å
Eu ×2; neighbours 12 O at 2.65–2.96 Å
Sn ×4; neighbours 6 O at 2.04–2.05 Å
Sb ×4; neighbours 6 O at 1.97 Å
O ×8; neighbours 1 Sb at 1.97 Å, 1 Sn at 2.04 Å, 2 Na at 2.39–2.98 Å, 2 Eu at 2.68–3.21 Å
O ×8; neighbours 1 Sb at 1.98 Å, 1 Sn at 2.05 Å, 1 Na at 2.41 Å, 2 Eu at 2.66–2.96 Å
O ×8; neighbours 1 Sb at 1.97 Å, 1 Sn at 2.04 Å, 2 Eu at 2.51–2.65 Å, 1 Na at 2.94 Å
Volume 122.4 Å³ per formula unit, formation energy -2.208 eV/atom

PrCo4Al
Space group P-6m2 (No. 187), 6 atoms in the conventional cell
Cell: a = 5.137 Å, c = 3.890 Å
Pr ×1; neighbours 15 Co at 2.97–3.22 Å, 3 Al at 2.97 Å, 2 Pr at 3.89 Å
Al ×1; neighbours 9 Co at 2.46–2.97 Å, 3 Pr at 2.97 Å
Co ×1; neighbours 6 Co at 2.43 Å, 3 Pr at 2.97 Å, 3 Al at 2.97 Å
Co ×3; neighbours 6 Co at 2.43–2.62 Å, 2 Al at 2.46 Å, 4 Pr at 3.22 Å
Volume 88.9 Å³ per formula unit, formation energy -0.193 eV/atom